## Relaxed crystal structures (computed, machine-learned potential, ±3 kJ/mol per atom)

### Zn2Nb10Si9S9O72
Space group P1 (No. 1), 102 atoms in the conventional cell
Cell: a = 8.612 Å, b = 8.664 Å, c = 22.053 Å, α = 89.29 °, β = 89.63 °, γ = 60.45 °
Nb: neighbours 6 O at 1.79–2.24 Å
Zn: neighbours 4 to 6 O at 1.87–2.18 Å
Si: neighbours 4 O at 1.54–1.72 Å
S: neighbours 4 O at 1.42–1.54 Å
O: neighbours 0 to 1 S at 1.42–1.54 Å, 0 to 1 Nb at 1.79–2.24 Å, 0 to 1 Si at 1.54–1.72 Å, 0 to 1 Zn at 1.87–2.18 Å
Volume 1431.3 Å³ per formula unit, formation energy -23238 kJ/mol

### Zr2Nb2Si3S3O24
Space group P1 (No. 1), 102 atoms in the conventional cell
Cell: a = 8.828 Å, b = 8.843 Å, c = 22.364 Å, α = 89.41 °, β = 89.20 °, γ = 60.17 °
Zr: neighbours 6 O at 1.90–2.32 Å
Nb: neighbours 6 O at 1.80–2.31 Å
Si: neighbours 4 O at 1.56–1.71 Å
S: neighbours 4 O at 1.43–1.51 Å
O: neighbours 0 to 1 S at 1.43–1.51 Å, 0 to 1 Zr at 1.90–2.32 Å, 0 to 1 Si at 1.56–1.71 Å, 0 to 1 Nb at 1.80–2.31 Å
Volume 504.8 Å³ per formula unit, formation energy -8413 kJ/mol